## Relaxed crystal structures (calculated, ±0.7 kcal/mol per atom)

MgAl2O4
Space group R3m (No. 160), 168 atoms in the conventional cell
Cell: a = 5.688 Å, c = 55.855 Å
Mg ×3 at 0.0000 0.0000 0.1554; neighbours 4 O at 1.90–1.98 Å
Mg ×3 at 0.3333 0.6667 0.0716; neighbours 4 O at 1.90–1.95 Å
Mg ×3 at 0.3333 0.6667 0.1663; neighbours 6 O at 1.98–2.07 Å
Mg ×3 at 0.3333 0.6667 0.3226; neighbours 4 O at 1.90–1.93 Å
Mg ×3 at 0.6667 0.3333 0.0824; neighbours 6 O at 1.99–2.06 Å
Mg ×3 at 0.6667 0.3333 0.2398; neighbours 4 O at 1.92–1.94 Å
Mg ×3 at 0.3333 0.6667 0.0115; neighbours 4 O at 1.94–1.98 Å
Mg ×3 at 0.3333 0.6667 0.2603; neighbours 4 O at 1.93–1.98 Å
Al ×9 at 0.4956 0.9911 0.1250; neighbours 6 O at 1.86–2.01 Å
Al ×9 at 0.8306 0.6613 0.0415; neighbours 6 O at 1.86–2.03 Å
Al ×9 at 0.8331 0.6661 0.2920; neighbours 6 O at 1.89–1.92 Å
Al ×3 at 0.0000 0.0000 0.0949; neighbours 4 O at 1.82 Å
Al ×3 at 0.0000 0.0000 0.0003; neighbours 6 O at 1.88–1.92 Å
Al ×9 at 0.1642 0.3284 0.2086; neighbours 6 O at 1.90–1.96 Å
Al ×3 at 0.0000 0.0000 0.2506; neighbours 6 O at 1.89–1.91 Å
Al ×3 at 0.6667 0.3333 0.1775; neighbours 4 O at 1.80–1.84 Å
O ×9 at 0.1805 0.8195 0.1433; neighbours 2 Al at 1.86 Å, 2 Mg at 1.90–1.98 Å
O ×3 at 0.3333 0.6667 0.1066; neighbours 3 Al at 1.90 Å, 1 Mg at 1.95 Å
O ×9 at 0.8265 0.6531 0.1062; neighbours 3 Al at 1.82–1.94 Å, 1 Mg at 2.06 Å
O ×9 at 0.5127 0.4873 0.0593; neighbours 2 Al at 1.86 Å, 2 Mg at 1.90–1.99 Å
O ×3 at 0.6667 0.3333 0.0233; neighbours 1 Mg at 1.90 Å, 3 Al at 1.91 Å
O ×3 at 0.6667 0.3333 0.1446; neighbours 4 Al at 1.84–2.01 Å
O ×9 at 0.1460 0.2920 0.0221; neighbours 3 Al at 1.88–1.90 Å, 1 Mg at 1.94 Å
O ×9 at 0.5181 0.4819 0.3112; neighbours 3 Al at 1.89–1.92 Å, 1 Mg at 1.93 Å
O ×3 at 0.6667 0.3333 0.2742; neighbours 3 Al at 1.92 Å, 1 Mg at 1.92 Å
O ×3 at 0.0000 0.0000 0.0623; neighbours 4 Al at 1.82–2.03 Å
O ×9 at 0.1489 0.2978 0.2720; neighbours 3 Al at 1.89–1.92 Å, 1 Mg at 1.93 Å
O ×9 at 0.8522 0.1478 0.2284; neighbours 3 Al at 1.90–1.91 Å, 1 Mg at 1.94 Å
O ×3 at 0.0000 0.0000 0.1907; neighbours 3 Al at 1.90 Å, 1 Mg at 1.98 Å
O ×3 at 0.0000 0.0000 0.3094; neighbours 3 Al at 1.91 Å, 1 Mg at 1.98 Å
O ×9 at 0.4968 0.9935 0.1895; neighbours 3 Al at 1.80–1.96 Å, 1 Mg at 2.07 Å
O ×3 at 0.3333 0.6667 0.2248; neighbours 3 Al at 1.90 Å, 1 Mg at 1.98 Å
Volume 65.2 Å³ per formula unit, formation energy -550 kcal/mol
Same arrangement of atoms: CdGa2O4, ZnCo2O4, Al2FeO4, MnV2O4

MgAl2P2O10
Space group P2_1/c (No. 14), 30 atoms in the conventional cell
Cell: a = 7.088 Å, b = 7.282 Å, c = 7.230 Å, β = 120.37 °
Mg ×2 at 0.5000 0.5000 0.0000; neighbours 6 O at 2.01–2.05 Å
Al ×4 at 0.2286 0.7682 0.7272; neighbours 6 O at 1.78–1.97 Å
P ×4 at 0.7472 0.6149 0.5035; neighbours 4 O at 1.51–1.55 Å
O ×4 at 0.7150 0.4890 0.3172; neighbours 1 P at 1.55 Å, 1 Al at 1.97 Å, 1 Mg at 2.01 Å
O ×4 at 0.7723 0.5008 0.6892; neighbours 1 P at 1.51 Å, 1 Al at 1.80 Å
O ×4 at 0.5433 0.7583 0.9155; neighbours 1 P at 1.55 Å, 1 Al at 1.94 Å, 1 Mg at 2.05 Å
O ×4 at 0.9402 0.7586 0.0734; neighbours 1 P at 1.51 Å, 1 Al at 1.78 Å
O ×4 at 0.2624 0.6648 0.9927; neighbours 2 Al at 1.89–1.96 Å, 1 Mg at 2.05 Å
Volume 161.0 Å³ per formula unit, formation energy -924 kcal/mol